Crystal structures (calculated, from a machine-learned potential, ±0.05 eV per atom)

NdNiSn
Space group Pnma (No. 62), 12 atoms in the conventional cell
Cell: a = 7.382 Å, b = 4.551 Å, c = 7.557 Å
Nd ×4 at 0.5182 0.7500 0.1988; neighbours 6 Ni at 3.02–3.43 Å, 6 Sn at 3.16–3.28 Å, 6 Nd at 3.77–4.55 Å
Ni ×4 at 0.1910 0.2500 0.0817; neighbours 4 Sn at 2.62–2.79 Å, 6 Nd at 3.02–3.43 Å
Sn ×4 at 0.1874 0.7500 0.9094; neighbours 4 Ni at 2.62–2.79 Å, 6 Nd at 3.16–3.28 Å
Volume 63.5 Å³ per formula unit, formation energy -2.30 eV per formula unit

NdNi2Sn2
Space group P4/nmm (No. 129), 10 atoms in the conventional cell, origin choice 2
Cell: a = 4.372 Å, c = 10.116 Å
Nd ×2 at 0.2500 0.2500 0.7578; neighbours 9 Ni at 3.28–3.91 Å, 9 Sn at 3.31–3.73 Å, 4 Nd at 4.37 Å
Ni ×2 at 0.2500 0.2500 0.3713; neighbours 5 Sn at 2.48–2.54 Å, 5 Nd at 3.36–3.91 Å
Ni ×2 at 0.2500 0.7500 0.0000; neighbours 4 Sn at 2.53 Å, 4 Ni at 3.09 Å, 4 Nd at 3.28 Å
Sn ×2 at 0.7500 0.7500 0.8738; neighbours 5 Ni at 2.48–2.53 Å, 5 Nd at 3.31–3.73 Å
Sn ×2 at 0.2500 0.7500 0.5000; neighbours 4 Ni at 2.54 Å, 4 Sn at 3.09 Å, 4 Nd at 3.40 Å
Volume 96.7 Å³ per formula unit, formation energy -3.24 eV per formula unit
Same arrangement of atoms: BaPd2Sb2, CePd2Sb2, DyNi2Sb2, CePd2Sn2

NdNi2Sn2
Space group I4/mmm (No. 139), 10 atoms in the conventional cell
Cell: a = 4.353 Å, c = 10.443 Å
Nd ×2 at 0.5000 0.5000 0.5000; neighbours 10 Sn at 3.38–3.82 Å, 8 Ni at 3.40 Å, 4 Nd at 4.35 Å
Ni ×4 at 0.0000 0.5000 0.7500; neighbours 4 Sn at 2.49 Å, 4 Ni at 3.08 Å, 4 Nd at 3.40 Å
Sn ×4 at 0.0000 0.0000 0.6344; neighbours 4 Ni at 2.49 Å, 1 Sn at 2.81 Å, 5 Nd at 3.38–3.82 Å
Volume 98.9 Å³ per formula unit, formation energy -3.01 eV per formula unit
Same arrangement of atoms: ThPt2Ge2, GdPd2Ge2, HoNi2Ge2, SmNi2Ge2

Nd3NiSn7
Space group Amm2 (No. 38), 22 atoms in the conventional cell
Cell: a = 4.491 Å, b = 4.448 Å, c = 27.062 Å
Nd ×2 at 0.5000 0.5000 0.3143; neighbours 10 Sn at 3.23–3.37 Å, 6 Nd at 4.13–4.49 Å
Nd ×2 at 0.5000 0.0000 0.1858; neighbours 10 Sn at 3.30–3.60 Å, 4 Ni at 3.50 Å, 6 Nd at 4.13–4.49 Å
Nd ×2 at 0.0000 0.5000 0.0003; neighbours 12 Sn at 3.16–3.41 Å, 1 Ni at 3.51 Å, 4 Nd at 4.45–4.49 Å
Ni ×2 at 0.0000 0.5000 0.1300; neighbours 5 Sn at 2.47–2.50 Å, 5 Nd at 3.50 Å
Sn ×2 at 0.0000 0.5000 0.2214; neighbours 1 Ni at 2.47 Å, 2 Sn at 2.90 Å, 6 Nd at 3.30–3.37 Å
Sn ×2 at 0.0000 0.0000 0.2900; neighbours 2 Sn at 2.90 Å, 6 Nd at 3.23–3.60 Å
Sn ×2 at 0.5000 0.5000 0.0893; neighbours 2 Ni at 2.50 Å, 6 Sn at 3.16–3.33 Å, 4 Nd at 3.29–3.43 Å
Sn ×2 at 0.5000 0.0000 0.4054; neighbours 6 Sn at 3.16–3.35 Å, 4 Nd at 3.32–3.41 Å
Sn ×2 at 0.0000 0.5000 0.4050; neighbours 6 Sn at 3.16–3.37 Å, 4 Nd at 3.33–3.40 Å
Sn ×2 at 0.0000 0.0000 0.0890; neighbours 2 Ni at 2.49 Å, 6 Sn at 3.16–3.34 Å, 4 Nd at 3.27–3.45 Å
Sn ×2 at 0.5000 0.5000 0.4978; neighbours 4 Nd at 3.16 Å, 8 Sn at 3.33–3.37 Å
Volume 270.3 Å³ per formula unit, formation energy -7.83 eV per formula unit

Nd3Ni2Sn7
Space group Cmmm (No. 65), 24 atoms in the conventional cell
Cell: a = 4.525 Å, b = 27.192 Å, c = 4.512 Å
Nd ×2 at 0.5000 0.0000 0.0000; neighbours 12 Sn at 3.20–3.32 Å, 2 Ni at 3.50 Å, 4 Nd at 4.51 Å
Nd ×4 at 0.5000 0.3153 0.5000; neighbours 10 Sn at 3.33–3.46 Å, 4 Ni at 3.54 Å, 6 Nd at 4.21–4.53 Å
Ni ×4 at 0.5000 0.1286 0.0000; neighbours 5 Sn at 2.46–2.50 Å, 5 Nd at 3.50–3.54 Å
Sn ×2 at 0.0000 0.0000 0.5000; neighbours 4 Nd at 3.20 Å, 8 Sn at 3.31 Å
Sn ×4 at 0.5000 0.0891 0.5000; neighbours 2 Ni at 2.50 Å, 6 Sn at 3.20–3.31 Å, 4 Nd at 3.31–3.45 Å
Sn ×4 at 0.5000 0.4107 0.0000; neighbours 2 Ni at 2.50 Å, 6 Sn at 3.20–3.31 Å, 4 Nd at 3.32–3.44 Å
Sn ×4 at 0.5000 0.2190 0.0000; neighbours 1 Ni at 2.46 Å, 2 Sn at 2.82 Å, 6 Nd at 3.33–3.46 Å
Volume 277.6 Å³ per formula unit, formation energy -8.46 eV per formula unit

NdO
Space group Fm-3m (No. 225), 8 atoms in the conventional cell
Cell: a = 4.960 Å
Nd ×4 at 0.5000 0.0000 0.0000; neighbours 6 O at 2.48 Å
O ×4 at 0.0000 0.5000 0.5000; neighbours 6 Nd at 2.48 Å
Volume 30.5 Å³ per formula unit, formation energy -6.21 eV per formula unit
Same arrangement of atoms: CuBr, DyN, NaSe, CsH